## Crystal structures (calculated, ±5 kJ/mol per atom)

SrBiO3
Space group P2_1/c (No. 14), 20 atoms in the conventional cell
Cell: a = 5.907 Å, b = 6.092 Å, c = 10.290 Å, β = 124.97 °
Sr ×4 at 0.7368 0.4487 0.7508; neighbours 8 O at 2.49–3.03 Å
Bi ×2 at 0.0000 0.0000 0.0000; neighbours 6 O at 2.30–2.32 Å
Bi ×2 at 0.5000 0.0000 0.5000; neighbours 6 O at 2.10 Å
O ×4 at 0.6286 0.2160 0.9420; neighbours 2 Bi at 2.11–2.32 Å, 3 Sr at 2.52–3.03 Å
O ×4 at 0.7351 0.6916 0.9486; neighbours 2 Bi at 2.10–2.30 Å, 3 Sr at 2.52–2.99 Å
O ×4 at 0.1600 0.5411 0.7633; neighbours 2 Bi at 2.10–2.32 Å, 2 Sr at 2.49–2.58 Å
Volume 75.9 Å³ per formula unit, formation energy -961 kJ/mol

Ba3FeUS6
Space group R-3c (No. 167), 66 atoms in the conventional cell
Cell: a = 12.004 Å, c = 13.395 Å
Ba ×18 at 0.7135 0.0468 0.4167; neighbours 8 S at 3.14–3.29 Å
U ×6 at 0.0000 0.0000 0.2500; neighbours 6 S at 2.71 Å
Fe ×6 at 0.0000 0.0000 0.5000; neighbours 6 S at 2.55 Å
S ×36 at 0.0264 0.1805 0.3840; neighbours 1 Fe at 2.55 Å, 1 U at 2.71 Å, 4 Ba at 3.14–3.29 Å
Volume 278.6 Å³ per formula unit, formation energy -2129 kJ/mol

HoRh3B2
Space group P6/mmm (No. 191), 6 atoms in the conventional cell
Cell: a = 5.361 Å, c = 3.100 Å
Ho ×1 at 0.0000 0.0000 0.5000; neighbours 6 B at 3.10 Å, 12 Rh at 3.10 Å, 2 Ho at 3.10 Å
B ×2 at 0.6667 0.3333 0.5000; neighbours 6 Rh at 2.19 Å, 3 Ho at 3.10 Å
Rh ×3 at 0.0000 0.5000 0.0000; neighbours 4 B at 2.19 Å, 6 Rh at 2.68–3.10 Å, 4 Ho at 3.10 Å
Volume 77.1 Å³ per formula unit, formation energy -417 kJ/mol